# Crystal structure (computed, from a machine-learned potential, ±3 kJ/mol per atom)

Ag3SI
Space group R3 (No. 146), 15 atoms in the conventional cell
Cell: a = 6.871 Å, c = 8.379 Å
Ag ×9 at 0.9461 0.4050 0.0220
S ×3 at 0.6667 0.3333 0.7969
I ×3 at 0.6667 0.3333 0.3397
Volume 114.2 Å³ per formula unit, formation energy -82 kJ/mol